# Relaxed crystal structures (computed, ±1.2 kcal/mol per atom)

### CaMn4S8
Space group R-3m (No. 166), 39 atoms in the conventional cell
Cell: a = 6.889 Å, c = 19.996 Å
Ca ×3; neighbours 6 S at 2.77 Å
Mn ×9; neighbours 6 S at 2.37 Å
Mn ×3; neighbours 6 S at 2.45 Å
S ×18; neighbours 3 Mn at 2.37–2.45 Å, 1 Ca at 2.77 Å
S ×6; neighbours 3 Mn at 2.38 Å
Volume 273.9 Å³ per formula unit, formation energy -284 kcal/mol

### C4H8Br4Si
Space group P-42_1c (No. 114), 34 atoms in the conventional cell
Cell: a = 8.605 Å, c = 6.739 Å
Si ×2; neighbours 4 C at 1.87 Å
H ×8; neighbours 1 C at 1.09 Å
H ×8; neighbours 1 C at 1.09 Å
C ×8; neighbours 2 H at 1.09 Å, 1 Si at 1.87 Å, 1 Br at 1.96 Å
Br ×8; neighbours 1 C at 1.96 Å
Volume 249.5 Å³ per formula unit, formation energy -64 kcal/mol

### LaTm3S6
Space group P2_1/m (No. 11), 20 atoms in the conventional cell
Cell: a = 10.926 Å, b = 3.967 Å, c = 11.231 Å, β = 108.67 °
La ×2; neighbours 8 S at 2.93–3.04 Å
Tm ×2; neighbours 7 S at 2.67–2.87 Å
Tm ×2; neighbours 6 S at 2.63–2.74 Å
Tm ×2; neighbours 6 S at 2.62–2.76 Å
S ×2; neighbours 4 Tm at 2.63–2.84 Å
S ×2; neighbours 3 Tm at 2.62–2.69 Å, 1 La at 3.00 Å
S ×2; neighbours 4 Tm at 2.66–2.74 Å
S ×2; neighbours 3 Tm at 2.69–2.76 Å, 2 La at 3.04 Å
S ×2; neighbours 3 Tm at 2.74–2.82 Å, 2 La at 3.04 Å
S ×2; neighbours 2 Tm at 2.87 Å, 3 La at 2.93–2.96 Å
Volume 230.6 Å³ per formula unit, formation energy -560 kcal/mol

### Na3CuCPO7
Space group P2_1/m (No. 11), 26 atoms in the conventional cell
Cell: a = 5.271 Å, b = 6.276 Å, c = 8.876 Å, β = 91.27 °
Na ×2; neighbours 6 O at 2.32–2.36 Å
Na ×2; neighbours 5 O at 2.22–2.63 Å
Na ×2; neighbours 6 O at 2.23–2.52 Å
Cu ×2; neighbours 5 O at 1.95–2.29 Å
P ×2; neighbours 4 O at 1.51–1.55 Å
C ×2; neighbours 3 O at 1.28 Å
O ×2; neighbours 1 C at 1.29 Å, 3 Na at 2.25–2.36 Å
O ×2; neighbours 1 C at 1.29 Å, 1 Cu at 2.29 Å, 3 Na at 2.32–2.63 Å
O ×4; neighbours 1 P at 1.55 Å, 1 Cu at 1.95 Å, 2 Na at 2.35–2.41 Å
O ×2; neighbours 1 C at 1.28 Å, 1 Cu at 2.04 Å, 2 Na at 2.49 Å
O ×2; neighbours 1 P at 1.51 Å, 3 Na at 2.22 Å
O ×2; neighbours 1 P at 1.53 Å, 1 Cu at 2.02 Å, 2 Na at 2.52 Å
Volume 146.8 Å³ per formula unit, formation energy -612 kcal/mol

### Sm2FeP2O
Space group P-3m1 (No. 164), 6 atoms in the conventional cell
Cell: a = 3.696 Å, c = 7.975 Å
Sm ×2; neighbours 3 O at 2.56 Å, 4 P at 2.72–3.45 Å, 3 Fe at 3.34 Å
Fe ×1; neighbours 6 P at 2.31 Å, 6 Sm at 3.34 Å
P ×2; neighbours 3 Fe at 2.31 Å, 4 Sm at 2.72–3.45 Å
O ×1; neighbours 6 Sm at 2.56 Å
Volume 94.4 Å³ per formula unit, formation energy -231 kcal/mol

### NaBa3Ru2O9
Space group Pm (No. 6), 120 atoms in the conventional cell
Cell: a = 11.680 Å, b = 14.366 Å, c = 11.681 Å, β = 119.99 °
Ba: neighbours 12 O at 2.80–3.25 Å
Na: neighbours 6 O at 2.18–2.24 Å
Ru: neighbours 6 O at 1.80–2.06 Å, 0 to 1 Ru at 2.66–2.70 Å
O: neighbours 1 to 2 Ru at 1.80–2.06 Å, 0 to 1 Na at 2.18–2.24 Å, 4 Ba at 2.80–3.25 Å
Volume 212.2 Å³ per formula unit, formation energy -708 kcal/mol

### Na2MgCuO2
Space group Pm (No. 6), 6 atoms in the conventional cell
Cell: a = 4.676 Å, b = 3.117 Å, c = 5.737 Å, β = 105.02 °
Na ×1; neighbours 4 O at 2.39–2.51 Å
Na ×1; neighbours 4 O at 2.29–2.67 Å
Mg ×1; neighbours 3 O at 1.96–2.01 Å
Cu ×1; neighbours 2 O at 2.08 Å
O ×1; neighbours 1 Mg at 2.01 Å, 2 Cu at 2.08 Å, 4 Na at 2.39–2.67 Å
O ×1; neighbours 2 Mg at 1.96 Å, 4 Na at 2.29–2.51 Å
Volume 80.8 Å³ per formula unit, formation energy -183 kcal/mol

### CuI
Space group F-43m (No. 216), 8 atoms in the conventional cell
Cell: a = 6.019 Å
Cu ×4; neighbours 4 I at 2.61 Å
I ×4; neighbours 4 Cu at 2.61 Å
Volume 54.5 Å³ per formula unit, formation energy -16 kcal/mol